# Relaxed crystal structure (computed, ±4 kJ/mol per atom)

### Na2ThMo3O12
Space group C2/c (No. 15), 72 atoms in the conventional cell
Cell: a = 7.422 Å, b = 11.534 Å, c = 11.747 Å, β = 108.35 °
Na ×8; neighbours 8 O at 2.46–2.59 Å
Th ×4; neighbours 8 O at 2.37–2.42 Å
Mo ×8; neighbours 4 O at 1.73–1.79 Å
Mo ×4; neighbours 4 O at 1.74–1.82 Å
O ×8; neighbours 1 Mo at 1.79 Å, 1 Th at 2.41 Å, 1 Na at 2.56 Å
O ×8; neighbours 1 Mo at 1.74 Å, 2 Na at 2.46–2.50 Å
O ×8; neighbours 1 Mo at 1.79 Å, 1 Th at 2.42 Å, 1 Na at 2.55 Å
O ×8; neighbours 1 Mo at 1.82 Å, 1 Th at 2.37 Å, 1 Na at 2.59 Å
O ×8; neighbours 1 Mo at 1.79 Å, 1 Th at 2.40 Å, 1 Na at 2.53 Å
O ×8; neighbours 1 Mo at 1.73 Å, 2 Na at 2.47–2.55 Å
Volume 238.7 Å³ per formula unit, formation energy -4296 kJ/mol